Crystal structures (calculated, from a machine-learned potential, ±1.2 kcal/mol per atom)

NiCd3
Space group Pm-3m (No. 221), 4 atoms in the conventional cell
Cell: a = 4.105 Å
Cd ×3 at 0.5000 0.0000 0.0000; neighbours 4 Ni at 2.90 Å, 8 Cd at 2.90 Å
Ni ×1 at 0.5000 0.5000 0.5000; neighbours 12 Cd at 2.90 Å
Volume 69.2 Å³ per formula unit, formation energy 2 kcal/mol
Same arrangement of atoms: Fe3Pd, Pd3Sb, AgAu3, Mn3Sb

ZrCuHg2
Space group F-43m (No. 216), 16 atoms in the conventional cell
Cell: a = 6.616 Å
Zr ×4 at 0.7500 0.7500 0.2500; neighbours 10 Hg at 2.86–3.31 Å, 4 Cu at 2.86 Å
Cu ×4 at 0.5000 0.5000 0.0000; neighbours 4 Hg at 2.86 Å, 4 Zr at 2.86 Å
Hg ×4 at 0.0000 0.0000 0.5000; neighbours 4 Hg at 2.86 Å, 4 Zr at 2.86 Å
Hg ×4 at 0.7500 0.7500 0.7500; neighbours 4 Hg at 2.86 Å, 4 Cu at 2.86 Å, 6 Zr at 3.31 Å
Volume 72.4 Å³ per formula unit, formation energy −13 kcal/mol
Same arrangement of atoms: Li2MgGe, Li2MgSi, Li2AuBi, Na2CaSi

ZnBi2TiO6
Space group Fm-3m (No. 225), 40 atoms in the conventional cell
Cell: a = 7.786 Å
Ti ×4 at 0.0000 0.0000 0.0000; neighbours 6 O at 1.91 Å
Zn ×4 at 0.0000 0.0000 0.5000; neighbours 6 O at 1.98 Å
Bi ×8 at 0.2500 0.2500 0.7500; neighbours 12 O at 2.75 Å
O ×24 at 0.7549 0.0000 0.0000; neighbours 1 Ti at 1.91 Å, 1 Zn at 1.98 Å, 4 Bi at 2.75 Å
Volume 118.0 Å³ per formula unit, formation energy −387 kcal/mol
Same arrangement of atoms: Ba2SmOsO6, Ba2InSbO6, Sr2ZnWO6, Rb2CuTmCl6